## L2CuF4 (I4/mmm), L = K, Rb and Cs (calculated, from a machine-learned potential, ±0.7 kcal/mol per atom)

| compound | a (Å) | c (Å) | formation energy (kcal/mol) |
| --- | --- | --- | --- |
| K2CuF4 | 4.110 | 12.535 | -413 |
| Rb2CuF4 | 4.183 | 13.177 | -412 |
| Cs2CuF4 | 4.294 | 14.012 | -411 |


## X2CuInCl6 (Fm-3m), X = K, Rb and Cs (±3 kJ/mol per atom)

- K2CuInCl6: a 9.968 Å, X–Cl distance 3.52 Å, formation energy -1537 kJ/mol
- Rb2CuInCl6: a 10.022 Å, X–Cl distance 3.54 Å, formation energy -1578 kJ/mol
- Cs2CuInCl6: a 10.135 Å, X–Cl distance 3.58 Å, formation energy -1623 kJ/mol


## G2CuTaBr6 (Fm-3m), G = K, Rb and Cs (±0.03 eV per atom)

| compound | a (Å) | energy of formation (eV per formula unit) |
| --- | --- | --- |
| K2CuTaBr6 | 10.494 | -11.45 |
| Rb2CuTaBr6 | 10.536 | -11.95 |
| Cs2CuTaBr6 | 10.615 | -12.54 |